# Relaxed crystal structures (calculated, machine-learned potential, ±0.03 eV/atom)

### Ba2MgPrNbO6
Space group P1 (No. 1), 11 atoms in the conventional cell
Cell: a = 5.603 Å, b = 5.662 Å, c = 6.368 Å, α = 113.76 °, β = 106.82 °, γ = 90.09 °
Ba ×1 at 0.7245 0.1855 0.3366; neighbours 8 O at 2.75–3.47 Å
Ba ×1 at 0.4190 0.7888 0.5524; neighbours 7 O at 2.63–3.01 Å
Pr ×1 at 0.0228 0.9570 0.8633; neighbours 6 O at 2.28–2.51 Å
Mg ×1 at 0.9555 0.5682 0.1159; neighbours 5 O at 2.01–2.11 Å
Nb ×1 at 0.4126 0.4798 0.9314; neighbours 5 O at 1.87–2.15 Å
O ×1 at 0.2568 0.7960 0.1214; neighbours 1 Nb at 2.07 Å, 1 Mg at 2.11 Å, 1 Pr at 2.28 Å, 2 Ba at 2.65–3.01 Å
O ×1 at 0.6997 0.7301 0.9405; neighbours 1 Mg at 2.01 Å, 1 Nb at 2.12 Å, 1 Pr at 2.49 Å, 2 Ba at 2.67–2.75 Å
O ×1 at 0.1864 0.2023 0.6698; neighbours 1 Nb at 1.87 Å, 1 Pr at 2.51 Å, 2 Ba at 2.63–2.81 Å
O ×1 at 0.7089 0.2430 0.8960; neighbours 1 Mg at 2.01 Å, 1 Nb at 2.14 Å, 1 Pr at 2.39 Å, 3 Ba at 2.73–3.47 Å
O ×1 at 0.8566 0.6938 0.4244; neighbours 1 Mg at 2.04 Å, 1 Pr at 2.46 Å, 4 Ba at 2.76–3.10 Å
O ×1 at 0.2571 0.3554 0.1481; neighbours 1 Mg at 2.09 Å, 1 Nb at 2.15 Å, 1 Pr at 2.33 Å, 2 Ba at 2.65–2.89 Å
Volume 175.4 Å³ per formula unit, formation energy -2.821 eV/atom

---

### Ba2MgSmNbO6
Space group Immm (No. 71), 22 atoms in the conventional cell
Cell: a = 6.002 Å, b = 6.217 Å, c = 9.166 Å
Ba ×4 at 0.0000 0.0000 0.6866; neighbours 12 O at 2.87–3.51 Å
Sm ×2 at 0.0000 0.5000 0.5000; neighbours 6 O at 2.24–2.49 Å
Mg ×2 at 0.5000 0.5000 0.5000; neighbours 4 O at 2.02 Å
Nb ×2 at 0.0000 0.5000 0.0000; neighbours 6 O at 2.09 Å
O ×8 at 0.7754 0.2423 0.0000; neighbours 1 Mg at 2.02 Å, 1 Nb at 2.09 Å, 1 Sm at 2.24 Å, 4 Ba at 2.87–3.51 Å
O ×4 at 0.5000 0.0000 0.7284; neighbours 1 Nb at 2.09 Å, 1 Sm at 2.49 Å, 4 Ba at 3.03–3.20 Å
Volume 171.0 Å³ per formula unit, formation energy -2.699 eV/atom

---

### Ba3SrMgNb2O9
Space group R3m (No. 160), 48 atoms in the conventional cell
Cell: a = 5.785 Å, c = 28.768 Å
Ba ×3 at 0.6667 0.3333 0.3321; neighbours 12 O at 2.78–2.92 Å
Ba ×3 at 0.3333 0.6667 0.2585; neighbours 9 O at 2.76–2.89 Å
Ba ×3 at 0.3333 0.6667 0.0776; neighbours 9 O at 2.76–2.89 Å
Sr ×3 at 0.6667 0.3333 0.1952; neighbours 3 O at 2.43 Å
Mg ×3 at 0.0000 0.0000 0.1167; neighbours 3 O at 1.99 Å
Nb ×3 at 0.6667 0.3333 0.0466; neighbours 6 O at 1.91–2.10 Å
Nb ×3 at 0.0000 0.0000 0.2878; neighbours 6 O at 1.88–2.16 Å
O ×9 at 0.8294 0.1706 0.0810; neighbours 1 Nb at 1.91 Å, 1 Mg at 1.99 Å, 3 Ba at 2.89–2.92 Å
O ×9 at 0.8367 0.1633 0.2556; neighbours 1 Nb at 1.88 Å, 1 Sr at 2.43 Å, 3 Ba at 2.78–2.89 Å
O ×9 at 0.1676 0.3353 0.3350; neighbours 2 Nb at 2.10–2.16 Å, 4 Ba at 2.76–2.89 Å
Volume 277.9 Å³ per formula unit, formation energy -2.940 eV/atom

---

### Ba3SrMgNb2O9
Space group P1 (No. 1), 16 atoms in the conventional cell
Cell: a = 5.756 Å, b = 6.753 Å, c = 7.966 Å, α = 102.88 °, β = 90.75 °, γ = 112.32 °
Ba ×1 at 0.0558 0.0912 0.9693; neighbours 8 O at 2.52–3.10 Å
Ba ×1 at 0.5844 0.2254 0.2794; neighbours 8 O at 2.62–3.40 Å
Ba ×1 at 0.3184 0.6227 0.7466; neighbours 7 O at 2.57–3.18 Å
Sr ×1 at 0.0173 0.0278 0.4743; neighbours 5 O at 2.38–2.66 Å
Mg ×1 at 0.7877 0.6664 0.1006; neighbours 5 O at 1.98–2.05 Å
Nb ×1 at 0.6608 0.3068 0.8131; neighbours 6 O at 1.84–2.59 Å
Nb ×1 at 0.2446 0.6325 0.2603; neighbours 4 O at 1.93–2.02 Å
O ×1 at 0.4499 0.2372 0.6146; neighbours 1 Nb at 1.84 Å, 1 Sr at 2.45 Å, 2 Ba at 2.78–2.96 Å
O ×1 at 0.8451 0.6397 0.8450; neighbours 1 Nb at 2.04 Å, 1 Mg at 2.05 Å, 3 Ba at 2.75–3.07 Å
O ×1 at 0.9459 0.2529 0.7265; neighbours 1 Nb at 1.92 Å, 1 Sr at 2.38 Å, 2 Ba at 2.57–2.60 Å
O ×1 at 0.6081 0.8142 0.2735; neighbours 1 Nb at 1.97 Å, 1 Mg at 2.04 Å, 1 Sr at 2.54 Å, 1 Ba at 2.82 Å
O ×1 at 0.2196 0.3797 0.3462; neighbours 1 Nb at 1.93 Å, 1 Sr at 2.66 Å, 4 Ba at 2.69–3.40 Å
O ×1 at 0.1488 0.8728 0.2077; neighbours 1 Nb at 2.02 Å, 1 Mg at 2.05 Å, 1 Sr at 2.41 Å, 2 Ba at 2.67–2.81 Å
O ×1 at 0.5440 0.0458 0.9026; neighbours 1 Nb at 1.93 Å, 4 Ba at 2.64–2.98 Å
O ×1 at 0.4660 0.4190 0.9912; neighbours 1 Mg at 1.98 Å, 1 Nb at 2.01 Å, 3 Ba at 2.52–3.07 Å
O ×1 at 0.9369 0.4429 0.1076; neighbours 2 Nb at 1.95–2.59 Å, 1 Mg at 2.01 Å, 2 Ba at 2.62–2.72 Å
Volume 277.6 Å³ per formula unit, formation energy -2.889 eV/atom

---

### Ba3MgTaNbO9
Space group P3m1 (No. 156), 15 atoms in the conventional cell
Cell: a = 5.752 Å, c = 7.063 Å
Ba ×1 at 0.6667 0.3333 0.0007; neighbours 12 O at 2.86 Å
Ba ×1 at 0.0000 0.0000 0.6647; neighbours 12 O at 2.88–2.89 Å
Ba ×1 at 0.3333 0.6667 0.3330; neighbours 12 O at 2.88–2.91 Å
Mg ×1 at 0.6667 0.3333 0.4976; neighbours 6 O at 2.09–2.12 Å
Ta ×1 at 0.0000 0.0000 0.1770; neighbours 6 O at 1.93–2.07 Å
Nb ×1 at 0.3333 0.6667 0.8202; neighbours 6 O at 1.91–2.10 Å
O ×3 at 0.3238 0.1619 0.3263; neighbours 1 Ta at 1.93 Å, 1 Mg at 2.09 Å, 4 Ba at 2.86–2.88 Å
O ×3 at 0.0098 0.5049 0.6753; neighbours 1 Nb at 1.91 Å, 1 Mg at 2.12 Å, 4 Ba at 2.86–2.91 Å
O ×3 at 0.1662 0.8338 0.0007; neighbours 1 Ta at 2.07 Å, 1 Nb at 2.10 Å, 4 Ba at 2.88–2.89 Å
Volume 202.4 Å³ per formula unit, formation energy -3.323 eV/atom

---

### Ba2MgTmNbO6
Space group Immm (No. 71), 22 atoms in the conventional cell
Cell: a = 5.881 Å, b = 6.141 Å, c = 9.139 Å
Ba ×4 at 0.0000 0.5000 0.1902; neighbours 12 O at 2.86–3.46 Å
Tm ×2 at 0.5000 0.5000 0.5000; neighbours 6 O at 2.15–2.38 Å
Mg ×2 at 0.0000 0.5000 0.5000; neighbours 4 O at 1.98 Å
Nb ×2 at 0.0000 0.0000 0.5000; neighbours 6 O at 2.11–2.19 Å
O ×8 at 0.7299 0.2367 0.0000; neighbours 1 Mg at 1.98 Å, 1 Nb at 2.11 Å, 1 Tm at 2.15 Å, 4 Ba at 2.86–3.46 Å
O ×4 at 0.5000 0.5000 0.2396; neighbours 1 Nb at 2.19 Å, 1 Tm at 2.38 Å, 4 Ba at 2.97–3.14 Å
Volume 165.0 Å³ per formula unit, formation energy -2.776 eV/atom

* * *

# Relaxed crystal structures (±0.7 kcal/mol per atom)

Ba2MgYNbO6
Space group Immm (No. 71), 22 atoms in the conventional cell
Cell: a = 5.893 Å, b = 6.169 Å, c = 9.190 Å
Ba ×4 at 0.0000 0.0000 0.8100; neighbours 12 O at 2.87–3.47 Å
Y ×2 at 0.5000 0.0000 0.5000; neighbours 6 O at 2.17–2.40 Å
Mg ×2 at 0.0000 0.0000 0.5000; neighbours 4 O at 1.99 Å
Nb ×2 at 0.5000 0.0000 0.0000; neighbours 6 O at 2.11–2.19 Å
O ×4 at 0.0000 0.5000 0.7386; neighbours 1 Nb at 2.19 Å, 1 Y at 2.40 Å, 4 Ba at 2.98–3.15 Å
O ×8 at 0.7716 0.2373 0.5000; neighbours 1 Mg at 1.99 Å, 1 Nb at 2.11 Å, 1 Y at 2.17 Å, 4 Ba at 2.87–3.47 Å
Volume 167.1 Å³ per formula unit, formation energy -702 kcal/mol

---

Ba2MgYNbO6
Space group P1 (No. 1), 11 atoms in the conventional cell
Cell: a = 5.878 Å, b = 5.950 Å, c = 5.988 Å, α = 72.38 °, β = 65.34 °, γ = 62.88 °
Ba ×1 at 0.3118 0.2991 0.0815; neighbours 9 O at 2.46–3.50 Å
Ba ×1 at 0.7772 0.6804 0.7633; neighbours 10 O at 2.70–3.60 Å
Y ×1 at 0.9342 0.9670 0.1173; neighbours 5 O at 2.12–2.43 Å
Mg ×1 at 0.1829 0.0184 0.5768; neighbours 5 O at 1.95–2.26 Å
Nb ×1 at 0.5015 0.4999 0.4897; neighbours 6 O at 2.02–2.56 Å
O ×1 at 0.2684 0.2850 0.6332; neighbours 1 Mg at 2.02 Å, 1 Nb at 2.05 Å, 4 Ba at 2.74–3.60 Å
O ×1 at 0.1855 0.8091 0.3500; neighbours 1 Mg at 2.09 Å, 1 Y at 2.16 Å, 1 Nb at 2.19 Å, 3 Ba at 2.84–3.50 Å
O ×1 at 0.7807 0.1681 0.7601; neighbours 1 Mg at 2.02 Å, 1 Y at 2.43 Å, 3 Ba at 2.54–3.05 Å, 1 Nb at 2.56 Å
O ×1 at 0.7968 0.3495 0.1847; neighbours 1 Nb at 2.02 Å, 1 Y at 2.15 Å, 3 Ba at 2.70–3.31 Å
O ×1 at 0.6234 0.8311 0.3557; neighbours 1 Y at 2.12 Å, 1 Nb at 2.21 Å, 1 Mg at 2.26 Å, 3 Ba at 2.71–3.57 Å
O ×1 at 0.2520 0.7174 0.8231; neighbours 1 Mg at 1.95 Å, 1 Y at 2.26 Å, 1 Nb at 2.28 Å, 3 Ba at 2.46–3.07 Å
Volume 167.8 Å³ per formula unit, formation energy -715 kcal/mol

---

Ba2MgYbNbO6
Space group Immm (No. 71), 22 atoms in the conventional cell
Cell: a = 5.865 Å, b = 6.125 Å, c = 9.132 Å
Ba ×4 at 0.5000 0.0000 0.6904; neighbours 12 O at 2.85–3.45 Å
Yb ×2 at 0.0000 0.0000 0.0000; neighbours 6 O at 2.14–2.38 Å
Mg ×2 at 0.0000 0.5000 0.5000; neighbours 4 O at 1.98 Å
Nb ×2 at 0.5000 0.5000 0.0000; neighbours 6 O at 2.11–2.19 Å
O ×8 at 0.2692 0.2366 0.0000; neighbours 1 Mg at 1.98 Å, 1 Nb at 2.11 Å, 1 Yb at 2.14 Å, 4 Ba at 2.85–3.45 Å
O ×4 at 0.5000 0.5000 0.7606; neighbours 1 Nb at 2.19 Å, 1 Yb at 2.38 Å, 4 Ba at 2.97–3.13 Å
Volume 164.0 Å³ per formula unit, formation energy -690 kcal/mol

---

Ba3MgZnNb2O9
Space group C2/m (No. 12), 32 atoms in the conventional cell
Cell: a = 10.703 Å, b = 5.629 Å, c = 7.744 Å, β = 105.04 °
Ba ×4 at 0.2150 0.5000 0.7992; neighbours 10 O at 2.68–3.28 Å
Ba ×2 at 0.0000 0.0000 0.5000; neighbours 12 O at 2.81–3.55 Å
Mg ×2 at 0.5000 0.0000 0.0000; neighbours 6 O at 2.01–2.27 Å
Nb ×4 at 0.3651 0.0000 0.6531; neighbours 6 O at 1.96–2.12 Å
Zn ×2 at 0.0000 0.0000 0.0000; neighbours 4 O at 2.02 Å
O ×8 at 0.0058 0.2516 0.1877; neighbours 1 Mg at 2.01 Å, 1 Zn at 2.02 Å, 1 Nb at 2.12 Å, 3 Ba at 2.77–3.28 Å
O ×4 at 0.2136 0.5000 0.1451; neighbours 1 Nb at 1.96 Å, 1 Mg at 2.27 Å, 4 Ba at 2.68–3.55 Å
O ×2 at 0.0000 0.5000 0.5000; neighbours 2 Nb at 2.09 Å, 4 Ba at 2.81 Å
O ×4 at 0.2500 0.2500 0.5000; neighbours 2 Nb at 2.04 Å, 4 Ba at 2.82–3.02 Å
Volume 225.3 Å³ per formula unit, formation energy -1005 kcal/mol